Crystal structures (calculated, from a machine-learned potential, ±0.05 eV/atom)

Pr5Si3
Space group I4/mcm (No. 140), 32 atoms in the conventional cell
Cell: a = 7.787 Å, c = 13.615 Å
Pr ×4 at 0.5000 0.5000 0.5000; neighbours 6 Si at 3.13–3.40 Å, 8 Pr at 3.50 Å
Pr ×16 at 0.1775 0.6775 0.3521; neighbours 5 Si at 3.05–3.19 Å, 11 Pr at 3.21–4.05 Å
Si ×4 at 0.5000 0.5000 0.2500; neighbours 10 Pr at 3.19–3.40 Å
Si ×8 at 0.8851 0.3851 0.0000; neighbours 1 Si at 2.53 Å, 8 Pr at 3.05–3.13 Å
Volume 206.4 Å³ per formula unit, formation energy -0.680 eV/atom

PrSi2
Space group I4_1/amd (No. 141), 12 atoms in the conventional cell, origin choice 2
Cell: a = 4.202 Å, c = 13.701 Å
Pr ×4 at 0.0000 0.2500 0.3750; neighbours 12 Si at 3.09–3.19 Å, 8 Pr at 4.02–4.20 Å
Si ×8 at 0.5000 0.2500 0.7097; neighbours 3 Si at 2.32–2.37 Å, 6 Pr at 3.09–3.19 Å
Volume 60.5 Å³ per formula unit, formation energy -0.686 eV/atom

Pr5Si4
Space group P4_12_12 (No. 92), 36 atoms in the conventional cell
Cell: a = 7.886 Å, c = 14.828 Å
Pr ×4 at 0.8122 0.8122 0.0000; neighbours 6 Si at 3.09–3.19 Å, 8 Pr at 3.48–3.69 Å
Pr ×8 at 0.8705 0.5092 0.4538; neighbours 6 Si at 3.13–3.33 Å, 11 Pr at 3.63–4.28 Å
Pr ×8 at 0.6310 0.4871 0.8744; neighbours 6 Si at 2.94–3.07 Å, 10 Pr at 3.48–4.28 Å
Si ×8 at 0.7027 0.6626 0.6944; neighbours 1 Si at 2.47 Å, 7 Pr at 2.94–3.24 Å
Si ×8 at 0.7909 0.4266 0.0585; neighbours 1 Si at 2.47 Å, 8 Pr at 3.04–3.33 Å
Volume 230.5 Å³ per formula unit, formation energy -0.771 eV/atom

PrSm3
Space group P6_3/mmc (No. 194), 8 atoms in the conventional cell
Cell: a = 7.225 Å, c = 5.803 Å
Pr ×2 at 0.6667 0.3333 0.2500; neighbours 12 Sm at 3.58–3.61 Å
Sm ×6 at 0.3324 0.1662 0.7500; neighbours 8 Sm at 3.57–3.62 Å, 4 Pr at 3.58–3.61 Å
Volume 131.2 Å³ per formula unit, formation energy 0.014 eV/atom

PrSm3
Space group Pm-3m (No. 221), 4 atoms in the conventional cell
Cell: a = 5.059 Å
Pr ×1 at 0.0000 0.0000 0.0000; neighbours 12 Sm at 3.58 Å, 6 Pr at 5.06 Å
Sm ×3 at 0.0000 0.5000 0.5000; neighbours 8 Sm at 3.58 Å, 4 Pr at 3.58 Å
Volume 129.5 Å³ per formula unit, formation energy 0.017 eV/atom

PrSm
Space group P-6m2 (No. 187), 2 atoms in the conventional cell
Cell: a = 3.619 Å, c = 5.850 Å
Pr ×1 at 0.3333 0.6667 0.0000; neighbours 6 Sm at 3.59 Å, 6 Pr at 3.62 Å
Sm ×1 at 0.0000 0.0000 0.5000; neighbours 6 Pr at 3.59 Å, 6 Sm at 3.62 Å
Volume 66.4 Å³ per formula unit, formation energy 0.017 eV/atom

Pr3Sm
Space group I4/mmm (No. 139), 8 atoms in the conventional cell
Cell: a = 5.102 Å, c = 10.184 Å
Pr ×4 at 0.5000 0.0000 0.7500; neighbours 4 Sm at 3.60 Å, 8 Pr at 3.60 Å
Pr ×2 at 0.0000 0.0000 0.5000; neighbours 8 Pr at 3.60 Å, 4 Sm at 3.61 Å
Sm ×2 at 0.0000 0.0000 0.0000; neighbours 12 Pr at 3.60 Å
Volume 132.6 Å³ per formula unit, formation energy 0.017 eV/atom

Pr3Sn5
Space group Cmcm (No. 63), 32 atoms in the conventional cell
Cell: a = 10.139 Å, b = 8.115 Å, c = 10.437 Å
Pr ×4 at 0.5000 0.6340 0.7500; neighbours 9 Sn at 3.12–3.55 Å, 8 Pr at 4.14–4.45 Å
Pr ×8 at 0.2015 0.5000 0.0000; neighbours 10 Sn at 3.26–3.48 Å, 7 Pr at 4.09–4.45 Å
Sn ×4 at 0.5000 0.0221 0.7500; neighbours 4 Sn at 3.02–3.21 Å, 5 Pr at 3.15–3.32 Å
Sn ×8 at 0.5000 0.3186 0.5469; neighbours 4 Sn at 3.02–3.21 Å, 6 Pr at 3.12–3.40 Å
Sn ×8 at 0.7108 0.2844 0.7500; neighbours 3 Sn at 3.02 Å, 6 Pr at 3.18–3.55 Å
Volume 214.7 Å³ per formula unit, formation energy -0.833 eV/atom